## Relaxed crystal structure (calculated, ±0.05 eV per atom)

KCd3
Space group Fm-3m (No. 225), 16 atoms in the conventional cell
Cell: a = 7.506 Å
K ×4 at 0.0000 0.5000 0.5000; neighbours 14 Cd at 3.25–3.75 Å
Cd ×8 at 0.7500 0.7500 0.2500; neighbours 4 Cd at 3.25 Å, 4 K at 3.25 Å
Cd ×4 at 0.0000 0.0000 0.5000; neighbours 8 Cd at 3.25 Å, 6 K at 3.75 Å
Volume 105.7 Å³ per formula unit, formation energy 0.36 eV per formula unit

* * *

## Relaxed crystal structure (±5 kJ/mol per atom)

### Zr3As
Space group P4_2/n (No. 86), 32 atoms in the conventional cell, origin choice 2
Cell: a = 10.948 Å, c = 5.428 Å
Zr ×8 at 0.8334 0.1439 0.2864
Zr ×8 at 0.2769 0.1105 0.9671
Zr ×8 at 0.4306 0.5343 0.2386
As ×8 at 0.2904 0.0446 0.4620
Volume 81.3 Å³ per formula unit, formation energy -332 kJ/mol
Same arrangement of atoms: Ti3Si, Nb3Si, Ta3Si, Zr3P